Relaxed crystal structures (computed, from a machine-learned potential, ±0.05 eV/atom)

### LiLu2Pt
Space group Fm-3m (No. 225), 16 atoms in the conventional cell
Cell: a = 6.829 Å
Li ×4 at 0.0000 0.0000 0.0000; neighbours 8 Lu at 2.96 Å
Lu ×8 at 0.2500 0.2500 0.7500; neighbours 4 Pt at 2.96 Å, 4 Li at 2.96 Å, 6 Lu at 3.41 Å
Pt ×4 at 0.0000 0.5000 0.0000; neighbours 8 Lu at 2.96 Å
Volume 79.6 Å³ per formula unit, formation energy -0.719 eV/atom
Same arrangement of atoms: Ca2RhCu, LiAc2Sn, MgPm2Ga, Yb2HgIn

### Dy2Fe15Si2CN
Space group P-1 (No. 2), 21 atoms in the conventional cell
Cell: a = 6.436 Å, b = 6.466 Å, c = 6.476 Å, α = 82.65 °, β = 82.42 °, γ = 82.67 °
Dy ×2 at 0.6625 0.6522 0.6510; neighbours 1 N at 2.40 Å, 1 C at 2.49 Å, 18 Fe at 2.95–3.37 Å, 1 Si at 3.06 Å
Fe ×2 at 0.3463 0.8535 0.3410; neighbours 1 C at 1.92 Å, 8 Fe at 2.42–2.69 Å, 1 Si at 2.61 Å, 3 Dy at 3.10–3.27 Å
Fe ×2 at 0.8510 0.3455 0.3414; neighbours 1 N at 1.93 Å, 8 Fe at 2.43–2.72 Å, 1 Si at 2.62 Å, 3 Dy at 3.03–3.30 Å
Fe ×2 at 0.3397 0.3380 0.8501; neighbours 8 Fe at 2.43–2.57 Å, 1 Si at 2.58 Å, 3 Dy at 3.13–3.24 Å
Fe ×1 at 0.0000 0.5000 0.0000; neighbours 8 Fe at 2.43–2.48 Å, 2 Si at 2.60 Å, 2 Dy at 3.31 Å
Fe ×1 at 0.5000 0.0000 0.0000; neighbours 8 Fe at 2.42–2.48 Å, 2 Si at 2.58 Å, 2 Dy at 3.37 Å
Fe ×1 at 0.0000 0.0000 0.5000; neighbours 8 Fe at 2.45–2.47 Å, 2 Si at 2.60 Å, 2 Dy at 3.29 Å
Fe ×2 at 0.7177 0.0084 0.2785; neighbours 1 C at 1.87 Å, 8 Fe at 2.44–2.69 Å, 2 Si at 2.69–2.71 Å, 2 Dy at 3.10–3.13 Å
Fe ×2 at 0.9940 0.2787 0.7235; neighbours 1 N at 1.90 Å, 8 Fe at 2.44–2.72 Å, 2 Si at 2.68–2.70 Å, 2 Dy at 3.04–3.09 Å
Fe ×2 at 0.3141 0.6869 0.9985; neighbours 9 Fe at 2.48–3.18 Å, 2 Dy at 2.95–2.97 Å, 2 Si at 2.96 Å
Si ×2 at 0.8990 0.8997 0.8992; neighbours 1 Si at 2.53 Å, 12 Fe at 2.58–2.96 Å, 1 Dy at 3.06 Å
C ×1 at 0.5000 0.0000 0.5000; neighbours 4 Fe at 1.87–1.92 Å, 2 Dy at 2.49 Å
N ×1 at 0.0000 0.5000 0.5000; neighbours 4 Fe at 1.90–1.93 Å, 2 Dy at 2.40 Å
Volume 263.3 Å³ per formula unit, formation energy -0.136 eV/atom